# Crystal structure (calculated, ±0.7 kcal/mol per atom)

Y16Se16F15
Space group Pm (No. 6), 47 atoms in the conventional cell
Cell: a = 9.900 Å, b = 4.069 Å, c = 25.316 Å, β = 97.54 °
Y ×1; neighbours 3 F at 2.27–2.33 Å, 4 Se at 2.82–2.91 Å
Y ×1; neighbours 3 F at 2.27–2.33 Å, 4 Se at 2.82–2.91 Å
Y ×1; neighbours 3 F at 2.26–2.31 Å, 4 Se at 2.79–2.90 Å
Y ×1; neighbours 3 F at 2.26–2.31 Å, 4 Se at 2.79–2.90 Å
Y ×1; neighbours 4 F at 2.22–2.39 Å, 2 Se at 2.81 Å
Y ×1; neighbours 5 F at 2.34–2.45 Å, 2 Se at 2.80–2.83 Å
Y ×1; neighbours 3 F at 2.27–2.31 Å, 4 Se at 2.83–2.90 Å
Y ×1; neighbours 3 F at 2.27–2.32 Å, 4 Se at 2.83–2.90 Å
Y ×1; neighbours 3 F at 2.27–2.32 Å, 4 Se at 2.81–2.91 Å
Y ×1; neighbours 3 F at 2.27–2.32 Å, 4 Se at 2.82–2.90 Å
Y ×1; neighbours 3 F at 2.25–2.27 Å, 4 Se at 2.82–2.94 Å
Y ×1; neighbours 3 F at 2.26–2.32 Å, 4 Se at 2.81–2.92 Å
Y ×1; neighbours 6 Se at 2.81–2.84 Å
Y ×1; neighbours 6 Se at 2.81–2.87 Å
Y ×1; neighbours 3 F at 2.27–2.32 Å, 4 Se at 2.83–2.90 Å
Y ×1; neighbours 3 F at 2.27–2.32 Å, 4 Se at 2.82–2.90 Å
Se ×1; neighbours 4 Y at 2.84–2.86 Å
Se ×1; neighbours 4 Y at 2.84 Å
Se ×1; neighbours 4 Y at 2.81–2.90 Å
Se ×1; neighbours 4 Y at 2.82–2.90 Å
Se ×1; neighbours 4 Y at 2.82–2.84 Å
Se ×1; neighbours 4 Y at 2.83–2.87 Å
Se ×1; neighbours 4 Y at 2.81–2.90 Å
Se ×1; neighbours 4 Y at 2.80–2.90 Å
Se ×1; neighbours 4 Y at 2.82–2.90 Å
Se ×1; neighbours 4 Y at 2.82–2.91 Å
Se ×1; neighbours 4 Y at 2.83–2.91 Å
Se ×1; neighbours 4 Y at 2.84–2.91 Å
Se ×1; neighbours 4 Y at 2.83–2.92 Å
Se ×1; neighbours 4 Y at 2.82–2.94 Å
Se ×1; neighbours 4 Y at 2.79–2.90 Å
Se ×1; neighbours 4 Y at 2.79–2.90 Å
F ×1; neighbours 3 Y at 2.26–2.39 Å
F ×1; neighbours 3 Y at 2.25–2.45 Å
F ×1; neighbours 3 Y at 2.27–2.32 Å
F ×1; neighbours 3 Y at 2.27–2.32 Å
F ×1; neighbours 3 Y at 2.27–2.31 Å
F ×1; neighbours 3 Y at 2.27–2.31 Å
F ×1; neighbours 3 Y at 2.27–2.34 Å
F ×1; neighbours 3 Y at 2.29–2.32 Å
F ×1; neighbours 3 Y at 2.26–2.32 Å
F ×1; neighbours 3 Y at 2.26–2.32 Å
F ×1; neighbours 3 Y at 2.27–2.33 Å
F ×1; neighbours 3 Y at 2.27–2.33 Å
F ×1; neighbours 3 Y at 2.27–2.31 Å
F ×1; neighbours 3 Y at 2.27–2.32 Å
F ×1; neighbours 3 Y at 2.22–2.37 Å
Volume 1010.8 Å³ per formula unit, formation energy -3391 kcal/mol